# Crystal structures of Mg14AlBi (calculated, ±2 kcal/mol)

A) Amm2, 363.2 Å³ per formula unit, relative energy 4.6 kcal/mol; a = 10.315 Å, b = 6.429 Å, c = 10.954 Å
   Mg: 8 to 12 Mg at 3.13–3.29 Å, 0 to 2 Al at 3.10–3.20 Å, 0 to 2 Bi at 3.15–3.20 Å
   Al: 10 Mg at 3.10–3.20 Å, 2 Bi at 3.21 Å
   Bi: 10 Mg at 3.15–3.20 Å, 2 Al at 3.21 Å
B) P-6m2, 360.8 Å³ per formula unit, relative energy 0.0 kcal/mol; a = 6.339 Å, c = 10.368 Å
   Mg: 10 to 12 Mg at 3.10–3.24 Å, 0 to 2 Al at 3.11–3.17 Å, 0 to 2 Bi at 3.17–3.25 Å
   Al: 12 Mg at 3.11–3.17 Å
   Bi: 12 Mg at 3.17–3.25 Å

---

# Crystal structures of Mg6AlBiO8 (±7 meV/atom)

A) P1, 183.2 Å³ per formula unit, energy above the lowest 25 meV/atom; a = 4.094 Å, b = 4.095 Å, c = 11.081 Å, α = 91.0 °, β = 99.4 °, γ = 90.3 °
   Mg: 5 to 6 O at 1.99–2.42 Å
   Al: 4 O at 1.79–2.34 Å
   Bi: 2 O at 2.20 Å
   O: 0 to 2 Al at 1.79–2.34 Å, 1 to 6 Mg at 1.99–2.42 Å, 0 to 1 Bi at 2.20 Å

B) P1, 180.2 Å³ per formula unit, energy above the lowest 0 meV/atom; a = 4.082 Å, b = 4.099 Å, c = 10.880 Å, α = 97.6 °, β = 93.1 °, γ = 90.2 °
   Mg: 5 to 6 O at 1.98–2.26 Å
   Al: 6 O at 1.79–2.05 Å
   Bi: 2 O at 2.17 Å
   O: 0 to 2 Al at 1.79–2.05 Å, 3 to 6 Mg at 1.98–2.26 Å, 0 to 1 Bi at 2.17 Å

---

# Crystal structures of BBi (±0.3 kcal/mol)

a) P6_3mc, 40.1 Å³ per formula unit, relative energy 0.1 kcal/mol
   Bi: 4 B at 2.35 Å
   B: 4 Bi at 2.35 Å

b) F-43m, 40.1 Å³ per formula unit, relative energy 0.0 kcal/mol
   Bi: 4 B at 2.35 Å
   B: 4 Bi at 2.35 Å

---

# Crystal structures of Bi2B2O7 (±1.7 kcal/mol)

1) P1, 128.1 Å³ per formula unit, relative energy 17.0 kcal/mol
   Bi: 7 to 8 O at 2.16–2.91 Å
   B: 3 to 4 O at 1.37–1.63 Å
   O: 1 B at 1.37–1.63 Å, 0 to 3 Bi at 2.16–2.91 Å, 0 to 1 O at 1.31 Å

2) P-1, 155.5 Å³ per formula unit, relative energy 6.9 kcal/mol
   Bi: 5 to 6 O at 2.10–2.77 Å
   B: 3 O at 1.36–1.39 Å
   O: 0 to 1 B at 1.36–1.39 Å, 0 to 2 Bi at 2.10–2.77 Å, 0 to 1 O at 1.21 Å

3) P-1, 127.2 Å³ per formula unit, relative energy 10.5 kcal/mol
   Bi: 6 to 8 O at 2.04–2.86 Å
   B: 3 to 4 O at 1.36–1.51 Å
   O: 0 to 2 B at 1.36–1.51 Å, 1 to 3 Bi at 2.04–2.86 Å

4) P-1, 143.8 Å³ per formula unit, relative energy 0.0 kcal/mol
   Bi: 5 to 7 O at 2.10–2.91 Å
   B: 3 O at 1.36–1.39 Å
   O: 0 to 1 B at 1.36–1.39 Å, 0 to 2 Bi at 2.10–2.91 Å, 0 to 1 O at 1.21 Å

5) P-1, 134.5 Å³ per formula unit, relative energy 9.5 kcal/mol
   Bi: 6 to 7 O at 2.00–2.81 Å
   B: 3 O at 1.36–1.39 Å
   O: 1 to 2 Bi at 2.00–2.81 Å, 0 to 1 B at 1.36–1.39 Å

---

# Crystal structures of LiBiB2O5 (±1.4 kcal/mol)

1) Pna2_1, 83.0 Å³ per formula unit, relative energy 0.0 kcal/mol
   Li: 5 O at 1.83–2.45 Å
   Bi: 5 to 6 O at 2.13–2.87 Å
   B: 4 O at 1.43–1.52 Å
   O: 1 to 2 B at 1.43–1.52 Å, 0 to 3 Li at 1.83–2.45 Å, 0 to 2 Bi at 2.13–2.87 Å

2) C2/c, 111.8 Å³ per formula unit, relative energy 3.8 kcal/mol
   Li: 4 O at 1.89–2.05 Å
   Bi: 6 O at 2.20–2.69 Å
   B: 3 O at 1.36–1.39 Å
   O: 1 to 2 B at 1.36–1.39 Å, 0 to 1 Li at 1.89–2.05 Å, 1 to 2 Bi at 2.20–2.69 Å

3) P2_1/c, 92.8 Å³ per formula unit, relative energy 1.0 kcal/mol
   Li: 6 O at 1.97–2.42 Å
   Bi: 8 O at 2.27–2.78 Å
   B: 3 O at 1.35–1.41 Å
   O: 1 to 2 B at 1.35–1.41 Å, 0 to 2 Li at 1.97–2.42 Å, 1 to 2 Bi at 2.27–2.78 Å

4) P2_1/c, 89.4 Å³ per formula unit, relative energy 3.6 kcal/mol
   Li: 4 O at 1.84–1.87 Å
   Bi: 7 O at 2.16–2.79 Å
   B: 3 to 4 O at 1.36–1.57 Å
   O: 1 to 2 B at 1.36–1.57 Å, 0 to 2 Li at 1.84–1.87 Å, 0 to 3 Bi at 2.16–2.79 Å

---

# Relaxed crystal structures (±0.05 eV per atom)

### Na2BiBSiO7
Space group P2_1/m (No. 11), 24 atoms in the conventional cell
Cell: a = 5.345 Å, b = 6.713 Å, c = 9.477 Å, β = 93.36 °
Na ×4 at 0.7364 0.9988 0.3070; neighbours 5 O at 2.17–2.71 Å
Si ×2 at 0.2305 0.7500 0.0678; neighbours 4 O at 1.62–1.65 Å
Bi ×2 at 0.2863 0.2500 0.1496; neighbours 6 O at 2.06–2.10 Å
B ×2 at 0.2255 0.2500 0.4179; neighbours 3 O at 1.30–1.45 Å
O ×2 at 0.8153 0.7500 0.4484; neighbours 1 B at 1.30 Å, 2 Na at 2.17 Å
O ×2 at 0.4590 0.2500 0.3539; neighbours 1 B at 1.42 Å, 1 Bi at 2.10 Å, 2 Na at 2.31 Å
O ×2 at 0.0298 0.2500 0.3052; neighbours 1 B at 1.45 Å, 1 Bi at 2.07 Å, 2 Na at 2.30 Å
O ×4 at 0.3193 0.9418 0.1609; neighbours 1 Si at 1.62 Å, 1 Bi at 2.08 Å, 1 Na at 2.58 Å
O ×2 at 0.6492 0.2500 0.0861; neighbours 1 Si at 1.63 Å, 1 Bi at 2.06 Å, 2 Na at 2.71 Å
O ×2 at 0.9220 0.7500 0.0397; neighbours 1 Si at 1.65 Å, 1 Bi at 2.06 Å
Volume 169.7 Å³ per formula unit, formation energy -24.91 eV per formula unit

### NaMg3Al6B3Si6O31
Space group R3m (No. 160), 150 atoms in the conventional cell
Cell: a = 15.957 Å, c = 7.146 Å
Na ×3 at 0.6667 0.3333 0.1054; neighbours 9 O at 2.40–2.89 Å
Mg ×9 at 0.6026 0.2051 0.4857; neighbours 6 O at 2.01–2.10 Å
Al ×18 at 0.9653 0.2654 0.1462; neighbours 6 O at 1.84–1.97 Å
Si ×18 at 0.6648 0.1416 0.8623; neighbours 4 O at 1.60–1.63 Å
B ×9 at 0.7765 0.2235 0.3202; neighbours 3 O at 1.35–1.39 Å
O ×3 at 0.3333 0.6667 0.9666; neighbours 3 Mg at 2.06 Å
O ×9 at 0.7280 0.2720 0.3424; neighbours 1 B at 1.35 Å, 2 Mg at 2.01 Å, 1 Na at 2.40 Å
O ×9 at 0.1966 0.3931 0.7314; neighbours 2 Al at 1.97 Å, 1 Mg at 2.10 Å
O ×9 at 0.7608 0.2392 0.9305; neighbours 2 Si at 1.62 Å, 1 Na at 2.89 Å
O ×9 at 0.2425 0.4850 0.2830; neighbours 2 Si at 1.63 Å, 1 Na at 2.75 Å
O ×18 at 0.6561 0.1337 0.6392; neighbours 1 Si at 1.60 Å, 1 Al at 1.84 Å, 1 Mg at 2.05 Å
O ×18 at 0.6671 0.0489 0.9461; neighbours 1 Si at 1.61 Å, 2 Al at 1.87–1.92 Å
O ×18 at 0.8773 0.2733 0.3098; neighbours 1 B at 1.39 Å, 2 Al at 1.88–1.91 Å
Volume 525.3 Å³ per formula unit, formation energy -149.46 eV per formula unit

### ZrFe2
Space group Fd-3m (No. 227), 24 atoms in the conventional cell, origin choice 2
Cell: a = 7.058 Å
Zr ×8 at 0.8750 0.3750 0.3750; neighbours 12 Fe at 2.93 Å, 4 Zr at 3.06 Å
Fe ×16 at 0.7500 0.7500 0.5000; neighbours 6 Fe at 2.50 Å, 6 Zr at 2.93 Å
Volume 44.0 Å³ per formula unit, formation energy -0.81 eV per formula unit
Same arrangement of atoms: YbIr2, HfCr2, ThAl2, ErCo2

### TbCo2Ge2
Space group I4/mmm (No. 139), 10 atoms in the conventional cell
Cell: a = 3.946 Å, c = 10.094 Å
Tb ×2 at 0.5000 0.5000 0.5000; neighbours 10 Ge at 3.07–3.77 Å, 8 Co at 3.20 Å, 4 Tb at 3.95 Å
Co ×4 at 0.5000 0.0000 0.7500; neighbours 4 Ge at 2.33 Å, 4 Co at 2.79 Å, 4 Tb at 3.20 Å
Ge ×4 at 0.0000 0.0000 0.6267; neighbours 4 Co at 2.33 Å, 1 Ge at 2.56 Å, 5 Tb at 3.07–3.77 Å
Volume 78.6 Å³ per formula unit, formation energy -3.45 eV per formula unit
Same arrangement of atoms: PrCo2Si2, YbNi2P2, CeCu2Si2, CePd2As2